Polymorphs of Ca3UO6 (computed, ±6 kJ/mol)

A) P2_1/c, 140.0 Å³ per formula unit, relative energy 19.8 kJ/mol; a = 5.699 Å, b = 5.945 Å, c = 9.974 Å, β = 124.0 °
   Ca (0.776, 0.445, 0.259): 7 O at 2.33–2.83 Å
   Ca (0.000, 0.500, 0.000): 6 O at 2.28–2.38 Å
   U (0.500, 0.500, 0.500): 6 O at 2.05–2.09 Å
   O (0.603, 0.430, 0.732): 1 U at 2.09 Å, 3 Ca at 2.33–2.39 Å
   O (0.851, 0.179, 0.055): 1 U at 2.05 Å, 4 Ca at 2.28–2.83 Å
   O (0.759, 0.785, 0.582): 1 U at 2.09 Å, 3 Ca at 2.33–2.59 Å

B) R-3, 151.1 Å³ per formula unit, relative energy 0.0 kJ/mol; a = 9.602 Å, c = 11.356 Å
   Ca (0.771, 0.039, 0.290): 6 O at 2.30–2.48 Å
   U (0.667, 0.333, 0.333): 6 O at 2.08 Å
   U (0.000, 0.000, 0.500): 6 O at 2.07 Å
   O (0.135, 0.497, 0.572): 1 U at 2.08 Å, 3 Ca at 2.30–2.48 Å
   O (0.181, 0.155, 0.613): 1 U at 2.07 Å, 3 Ca at 2.30–2.40 Å